# Polymorphs of LiBa4Ge4O12 (computed, machine-learned potential, ±14 kJ/mol)

a) P1, 342.1 Å³ per formula unit, energy above the lowest 0.0 kJ/mol; a = 4.701 Å, b = 5.644 Å, c = 12.907 Å, α = 90.9 °, β = 92.3 °, γ = 90.7 °
   Ba: 6 to 9 O at 2.58–3.55 Å
   Li: 4 O at 1.81–2.38 Å
   Ge: 4 O at 1.71–2.03 Å
   O: 1 to 2 Ge at 1.71–2.03 Å, 0 to 1 Li at 1.81–2.38 Å, 1 to 3 Ba at 2.58–3.55 Å
b) P1, 342.2 Å³ per formula unit, energy above the lowest 19.1 kJ/mol; a = 4.613 Å, b = 5.842 Å, c = 12.706 Å, α = 88.1 °, β = 89.4 °, γ = 89.4 °
   Ba: 8 to 9 O at 2.59–3.52 Å
   Li: 4 O at 1.82–1.98 Å
   Ge: 4 O at 1.71–1.90 Å
   O: 1 to 2 Ge at 1.71–1.90 Å, 1 to 4 Ba at 2.59–3.52 Å, 0 to 1 Li at 1.82–1.98 Å

---

# Polymorphs of LiBa4Nb3O12 (±13 kJ/mol)

1) Pnma, 274.0 Å³ per formula unit, relative energy 1.1 kJ/mol; a = 18.974 Å, b = 5.768 Å, c = 10.013 Å
   Ba: 12 O at 2.67–3.12 Å
   Li: 6 O at 1.96–2.38 Å
   Nb: 6 O at 1.86–2.18 Å
   O: 1 to 2 Nb at 1.86–2.18 Å, 4 Ba at 2.67–3.12 Å, 0 to 1 Li at 1.96–2.38 Å

2) P6_3mc, 273.8 Å³ per formula unit, relative energy 0.0 kJ/mol; a = 5.768 Å, c = 19.005 Å
   Ba: 12 O at 2.78–3.23 Å
   Li: 6 O at 1.94–2.36 Å
   Nb: 6 O at 1.87–2.16 Å
   O: 1 to 2 Nb at 1.87–2.16 Å, 0 to 1 Li at 1.94–2.36 Å, 4 Ba at 2.78–3.23 Å

---

# Polymorphs of LiBa6IrNb2Cl2O12 (±16 kJ/mol)

1) P1, 451.8 Å³ per formula unit, energy above the lowest 2.4 kJ/mol
   Ba: 3 to 11 O at 2.47–3.53 Å, 0 to 4 Cl at 3.09–3.67 Å
   Li: 5 O at 1.87–2.22 Å
   Nb: 6 O at 1.88–2.17 Å, 1 Ir at 2.84–2.87 Å
   Ir: 6 O at 2.06–2.12 Å, 2 Nb at 2.84–2.87 Å
   Cl: 5 Ba at 3.09–3.67 Å
   O: 0 to 1 Ir at 2.06–2.12 Å, 1 Nb at 1.88–2.17 Å, 3 to 4 Ba at 2.47–3.53 Å, 0 to 1 Li at 1.87–2.22 Å

2) P-3m1, 453.6 Å³ per formula unit, energy above the lowest 225.6 kJ/mol
   Ba: 3 to 12 O at 2.41–3.19 Å, 0 to 4 Cl at 3.21–3.62 Å
   Nb: 6 O at 1.89–2.13 Å, 1 Ir at 2.70 Å
   Ir: 6 O at 2.05 Å, 2 Nb at 2.70 Å
   Cl: 5 Ba at 3.21–3.62 Å
   O: 0 to 1 Ir at 2.05 Å, 1 Nb at 1.89–2.13 Å, 4 Ba at 2.41–3.19 Å

3) C2/m, 455.4 Å³ per formula unit, energy above the lowest 0.6 kJ/mol
   Ba: 3 to 10 O at 2.52–3.13 Å, 0 to 4 Cl at 3.10–3.54 Å
   Li: 4 O at 2.03 Å
   Nb: 6 O at 1.89–2.19 Å, 1 Ir at 2.77 Å
   Ir: 6 O at 2.05–2.10 Å, 2 Nb at 2.77 Å
   Cl: 5 Ba at 3.10–3.54 Å
   O: 0 to 1 Li at 2.03 Å, 0 to 1 Ir at 2.05–2.10 Å, 1 Nb at 1.89–2.19 Å, 3 to 4 Ba at 2.52–3.13 Å

4) P-1, 456.0 Å³ per formula unit, energy above the lowest 0.0 kJ/mol
   Ba: 3 to 10 O at 2.52–3.29 Å, 0 to 4 Cl at 3.11–3.57 Å
   Li: 4 O at 2.01–2.06 Å
   Nb: 6 O at 1.89–2.20 Å, 1 Ir at 2.76 Å
   Ir: 6 O at 2.05–2.10 Å, 2 Nb at 2.76 Å
   Cl: 5 Ba at 3.11–3.57 Å
   O: 0 to 1 Li at 2.01–2.06 Å, 0 to 1 Ir at 2.05–2.10 Å, 1 Nb at 1.89–2.20 Å, 3 to 4 Ba at 2.52–3.29 Å